Relaxed crystal structures (calculated, from a machine-learned potential, ±0.05 eV/atom)

### Nd3InN
Space group Pm-3m (No. 221), 5 atoms in the conventional cell
Cell: a = 4.951 Å
Nd ×3 at 0.0000 0.0000 0.5000; neighbours 2 N at 2.48 Å, 4 In at 3.50 Å, 8 Nd at 3.50 Å
In ×1 at 0.5000 0.5000 0.5000; neighbours 12 Nd at 3.50 Å
N ×1 at 0.0000 0.0000 0.0000; neighbours 6 Nd at 2.48 Å
Volume 121.3 Å³ per formula unit, formation energy -1.003 eV/atom
Same arrangement of atoms: Pr3AlN, Nd3TlC, Tb3InN, Ho3AlC

---

### HoGa3
Space group R-3m (No. 166), 60 atoms in the conventional cell
Cell: a = 6.038 Å, c = 35.172 Å
Ho ×6 at 0.6667 0.3333 0.2031; neighbours 12 Ga at 2.97–3.02 Å, 7 Ho at 4.14–4.58 Å
Ho ×6 at 0.3333 0.6667 0.2664; neighbours 12 Ga at 2.93–3.03 Å, 6 Ho at 4.14–4.21 Å
Ho ×3 at 0.0000 0.0000 0.0000; neighbours 12 Ga at 3.02 Å, 8 Ho at 4.21–4.58 Å
Ga ×18 at 0.2980 0.1490 0.2673; neighbours 6 Ga at 2.70–2.90 Å, 4 Ho at 2.97–3.03 Å
Ga ×18 at 0.6707 0.8353 0.1994; neighbours 6 Ga at 2.90–2.98 Å, 4 Ho at 2.94–3.02 Å
Ga ×9 at 0.5000 0.5000 0.0000; neighbours 8 Ga at 2.85–3.02 Å, 4 Ho at 2.93–3.02 Å
Volume 74.0 Å³ per formula unit, formation energy -0.622 eV/atom
Same arrangement of atoms: HoAl3, DyAl3